Solid-state reactions, energies at 0 K (calculated, from a machine-learned potential)

3 SrF2 + Y2Se3 = 3 SrSe + 2 YF3   -22 ± 10 kcal/mol
2 MgBr2 + ZrF4 = 2 MgF2 + ZrBr4   -2 ± 1.8 kcal/mol
4 LuBr3 + Zr3N4 = 4 LuN + 3 ZrBr4   137 ± 18 kcal/mol
2 Zn3N2 + 3 HfI4 = 6 ZnI2 + Hf3N4   -229 ± 20 kcal/mol

6 AgBr + Mg3N2 -> 2 Ag3N + 3 MgBr2
Formation energies (eV): AgBr -0.9735; Mg3N2 -4.5347; Ag3N 3.3027; MgBr2 -5.3064.
ΔE = 2×(3.3027) + 3×(-5.3064) − 6×(-0.9735) − 1×(-4.5347) ≈ 1.06 ± 0.6 eV

K2O + BaTe -> K2Te + BaO
Formation energies (eV): K2O -3.62844; BaTe -4.20280; K2Te -3.55677; BaO -5.72930.
ΔE = 1×(-3.55677) + 1×(-5.72930) − 1×(-3.62844) − 1×(-4.20280) ≈ -1.45 ± 0.15 eV

3 BaI2 + Lu2Se3 -> 3 BaSe + 2 LuI3
Formation energies (eV): BaI2 -6.3245; Lu2Se3 -10.5977; BaSe -4.7889; LuI3 -5.7799.
ΔE = 3×(-4.7889) + 2×(-5.7799) − 3×(-6.3245) − 1×(-10.5977) ≈ 3.64 ± 0.4 eV

3 BaTe + 2 NdCl3 -> 3 BaCl2 + Nd2Te3
Formation energies (eV): BaTe -4.203; NdCl3 -10.754; BaCl2 -8.966; Nd2Te3 -8.615.
ΔE = 3×(-8.966) + 1×(-8.615) − 3×(-4.203) − 2×(-10.754) ≈ -1.40 ± 0.4 eV

6 CsF + Nd2Te3 -> 3 Cs2Te + 2 NdF3
Formation energies (eV): CsF -5.755; Nd2Te3 -8.615; Cs2Te -3.675; NdF3 -17.610.
ΔE = 3×(-3.675) + 2×(-17.610) − 6×(-5.755) − 1×(-8.615) ≈ -3.10 ± 0.5 eV

4 LaN + 3 ZrCl4 -> 4 LaCl3 + Zr3N4
Formation energies (eV): LaN -2.821; ZrCl4 -10.244; LaCl3 -11.148; Zr3N4 -11.784.
ΔE = 4×(-11.148) + 1×(-11.784) − 4×(-2.821) − 3×(-10.244) ≈ -14.36 ± 0.8 eV

6 KCl + Mg3N2 -> 2 K3N + 3 MgCl2
Formation energies (eV): KCl -4.528; Mg3N2 -4.535; K3N 1.928; MgCl2 -6.670.
ΔE = 2×(1.928) + 3×(-6.670) − 6×(-4.528) − 1×(-4.535) ≈ 15.55 ± 0.6 eV

2 KBr + Cs2Te -> K2Te + 2 CsBr
Formation energies (eV): KBr -4.010; Cs2Te -3.675; K2Te -3.557; CsBr -4.146.
ΔE = 1×(-3.557) + 2×(-4.146) − 2×(-4.010) − 1×(-3.675) ≈ -0.15 ± 0.2 eV

3 NaCl + LaI3 -> 3 NaI + LaCl3
Formation energies (eV): NaCl -4.278; LaI3 -6.978; NaI -3.005; LaCl3 -11.148.
ΔE = 3×(-3.005) + 1×(-11.148) − 3×(-4.278) − 1×(-6.978) ≈ -0.35 ± 0.07 eV

3 CaSe + Gd2S3 -> 3 CaS + Gd2Se3
Formation energies (eV): CaSe -4.628; Gd2S3 -11.974; CaS -4.925; Gd2Se3 -10.823.
ΔE = 3×(-4.925) + 1×(-10.823) − 3×(-4.628) − 1×(-11.974) ≈ 0.26 ± 0.3 eV

3 BaO + Sc2Se3 -> 3 BaSe + Sc2O3
Formation energies (eV): BaO -5.729300; Sc2Se3 -9.849350; BaSe -4.788940; Sc2O3 -19.925400.
ΔE = 3×(-4.788940) + 1×(-19.925400) − 3×(-5.729300) − 1×(-9.849350) ≈ -7.25 ± 0.3 eV

2 LiF + MgCl2 -> 2 LiCl + MgF2
Formation energies (eV): LiF -6.4243; MgCl2 -6.6700; LiCl -4.2497; MgF2 -11.6840.
ΔE = 2×(-4.2497) + 1×(-11.6840) − 2×(-6.4243) − 1×(-6.6700) ≈ -0.66 ± 0.05 eV

2 AlBr3 + Sc2Se3 = Al2Se3 + 2 ScBr3   14 ± 40 kJ/mol
2 AgF + ZnO = Ag2O + ZnF2   -47 ± 10 kJ/mol
3 K2Se + 2 NdI3 = 6 KI + Nd2Se3   -737 ± 50 kJ/mol
ZnCl2 + CdBr2 = ZnBr2 + CdCl2   11 ± 4 kJ/mol

2 Cs2Se + HfS2 ⟶ 2 Cs2S + HfSe2
Formation energies (kJ/mol): Cs2Se -374; HfS2 -515; Cs2S -361; HfSe2 -445.
ΔE = 2×(-361) + 1×(-445) − 2×(-374) − 1×(-515) = 96 ± 30 kJ/mol

6 NaI + Sc2S3 ⟶ 3 Na2S + 2 ScI3
Formation energies (kJ/mol): NaI -290; Sc2S3 -1068; Na2S -372; ScI3 -501.
ΔE = 3×(-372) + 2×(-501) − 6×(-290) − 1×(-1068) = 690 ± 40 kJ/mol

2 ScCl3 + Gd2O3 ⟶ Sc2O3 + 2 GdCl3
Formation energies (kJ/mol): ScCl3 -951.0; Gd2O3 -1839.1; Sc2O3 -1922.5; GdCl3 -1015.7.
ΔE = 1×(-1922.5) + 2×(-1015.7) − 2×(-951.0) − 1×(-1839.1) ≈ -213 ± 20 kJ/mol

4 NdCl3 + 3 HfBr4 ⟶ 4 NdBr3 + 3 HfCl4
Formation energies (kJ/mol): NdCl3 -1037.6; HfBr4 -708.7; NdBr3 -841.7; HfCl4 -1003.1.
ΔE = 4×(-841.7) + 3×(-1003.1) − 4×(-1037.6) − 3×(-708.7) ≈ -100 ± 20 kJ/mol

SrCl2 + BaF2 → SrF2 + BaCl2   -11 ± 1 kcal/mol
Rb2O + MgTe → Rb2Te + MgO   -98 ± 3 kcal/mol
3 BeBr2 + Nd2S3 → 3 BeS + 2 NdBr3   -54 ± 7 kcal/mol